## Relaxed crystal structures (computed, from a machine-learned potential, ±0.05 eV/atom)

### HoHSO5
Space group P2_1/c (No. 14), 64 atoms in the conventional cell
Cell: a = 7.932 Å, b = 10.833 Å, c = 10.949 Å, β = 132.54 °
Ho ×4 at 0.7777 0.0764 0.0892; neighbours 8 O at 2.28–2.64 Å
Ho ×4 at 0.2884 0.0618 0.6271; neighbours 8 O at 2.24–2.67 Å
H ×4 at 0.5456 0.8789 0.8821; neighbours 1 O at 0.97 Å
H ×4 at 0.9508 0.0889 0.6443; neighbours 1 O at 0.97 Å
S ×4 at 0.9088 0.1905 0.8658; neighbours 4 O at 1.46–1.48 Å
S ×4 at 0.3660 0.1714 0.3656; neighbours 4 O at 1.45–1.49 Å
O ×4 at 0.4697 0.9541 0.8697; neighbours 1 H at 0.97 Å, 3 Ho at 2.31–2.36 Å
O ×4 at 0.0148 0.0129 0.6437; neighbours 1 H at 0.97 Å, 3 Ho at 2.36–2.39 Å
O ×4 at 0.7289 0.1272 0.8496; neighbours 1 S at 1.48 Å, 2 Ho at 2.44–2.67 Å
O ×4 at 0.0941 0.1039 0.9302; neighbours 1 S at 1.46 Å, 1 Ho at 2.28 Å
O ×4 at 0.9918 0.2951 0.9787; neighbours 1 S at 1.46 Å, 1 Ho at 2.33 Å
O ×4 at 0.8183 0.2363 0.7046; neighbours 1 S at 1.47 Å, 1 Ho at 2.30 Å
O ×4 at 0.1442 0.1269 0.2159; neighbours 1 S at 1.45 Å, 1 Ho at 2.28 Å
O ×4 at 0.3742 0.1727 0.5032; neighbours 1 S at 1.46 Å, 1 Ho at 2.24 Å
O ×4 at 0.5474 0.0943 0.4030; neighbours 1 S at 1.46 Å, 1 Ho at 2.29 Å
O ×4 at 0.4049 0.3011 0.3441; neighbours 1 S at 1.49 Å, 2 Ho at 2.39–2.64 Å
Volume 86.6 Å³ per formula unit, formation energy -2.385 eV/atom

### Ho2H16S3O20
Space group C2/c (No. 15), 164 atoms in the conventional cell
Cell: a = 13.347 Å, b = 6.663 Å, c = 18.059 Å, β = 102.10 °
Ho ×8 at 0.6671 0.0216 0.8930; neighbours 8 O at 2.28–2.46 Å
H ×8 at 0.8755 0.0898 0.9898; neighbours 1 O at 0.97 Å
H ×8 at 0.8568 0.8591 0.9850; neighbours 1 O at 0.97 Å
H ×8 at 0.9875 0.6699 0.9565; neighbours 1 O at 0.97 Å
H ×8 at 0.5061 0.3216 0.8954; neighbours 1 O at 0.98 Å
H ×8 at 0.7281 0.0217 0.7464; neighbours 1 O at 0.97 Å
H ×8 at 0.8301 0.9583 0.8029; neighbours 1 O at 0.97 Å
H ×8 at 0.5084 0.7014 0.8417; neighbours 1 O at 0.97 Å
H ×8 at 0.9475 0.3994 0.8507; neighbours 1 O at 0.98 Å
S ×8 at 0.7177 0.9711 0.0893; neighbours 4 O at 1.46–1.50 Å
S ×4 at 0.5000 0.3213 0.7500; neighbours 4 O at 1.47 Å
O ×8 at 0.6623 0.9643 0.1507; neighbours 1 S at 1.46 Å
O ×8 at 0.6449 0.9226 0.0165; neighbours 1 S at 1.50 Å, 1 Ho at 2.40 Å
O ×8 at 0.8011 0.8232 0.1020; neighbours 1 S at 1.47 Å, 1 Ho at 2.33 Å
O ×8 at 0.7596 0.1705 0.0809; neighbours 1 S at 1.46 Å, 1 Ho at 2.28 Å
O ×8 at 0.5855 0.1946 0.7877; neighbours 1 S at 1.47 Å, 1 Ho at 2.29 Å
O ×8 at 0.5340 0.4481 0.6928; neighbours 1 S at 1.48 Å
O ×8 at 0.8424 0.9833 0.9567; neighbours 2 H at 0.97 Å, 1 Ho at 2.39 Å
O ×8 at 0.5414 0.2356 0.9368; neighbours 2 H at 0.97 Å, 1 Ho at 2.46 Å
O ×8 at 0.7581 0.9912 0.7991; neighbours 2 H at 0.97 Å, 1 Ho at 2.29 Å
O ×8 at 0.5154 0.8381 0.8610; neighbours 2 H at 0.97 Å, 1 Ho at 2.33 Å
Volume 392.6 Å³ per formula unit, formation energy -1.681 eV/atom

### HI3
Space group P-1 (No. 2), 8 atoms in the conventional cell
Cell: a = 4.294 Å, b = 7.217 Å, c = 9.127 Å, α = 96.65 °, β = 94.86 °, γ = 94.12 °
H ×2 at 0.1271 0.5693 0.1991; neighbours 1 I at 1.63 Å
I ×2 at 0.3351 0.7569 0.6107; neighbours 1 I at 2.71 Å
I ×2 at 0.3982 0.2521 0.1110; neighbours 1 I at 2.71 Å
I ×2 at 0.9769 0.7641 0.2538; neighbours 1 H at 1.63 Å
Volume 139.5 Å³ per formula unit, formation energy 0.008 eV/atom

### HI
Space group C2/c (No. 15), 32 atoms in the conventional cell
Cell: a = 11.921 Å, b = 11.853 Å, c = 8.794 Å, β = 132.49 °
H ×8 at 0.4304 0.6498 0.5226; neighbours 1 I at 1.62 Å
H ×8 at 0.8484 0.4191 0.4982; neighbours 1 I at 1.62 Å
I ×8 at 0.5296 0.7464 0.5280; neighbours 1 H at 1.62 Å
I ×8 at 0.7530 0.5168 0.4981; neighbours 1 H at 1.62 Å
Volume 57.3 Å³ per formula unit, formation energy 0.001 eV/atom